Relaxed crystal structures (computed, machine-learned potential, ±0.05 eV/atom)

### Ti2MoRe
Space group Pm (No. 6), 4 atoms in the conventional cell
Cell: a = 2.775 Å, b = 4.444 Å, c = 5.142 Å, β = 102.17 °
Ti ×1 at 0.8939 0.5000 0.2523; neighbours 4 Re at 2.64–3.23 Å, 4 Mo at 2.75–3.15 Å, 6 Ti at 2.76–3.07 Å
Ti ×1 at 0.6053 0.0000 0.5004; neighbours 4 Mo at 2.65–3.26 Å, 4 Re at 2.73–3.15 Å, 6 Ti at 2.76–3.07 Å
Re ×1 at 0.3634 0.5000 0.7543; neighbours 8 Ti at 2.64–3.23 Å, 4 Mo at 2.68–3.15 Å, 2 Re at 2.77 Å
Mo ×1 at 0.1374 0.0000 0.9929; neighbours 8 Ti at 2.65–3.26 Å, 4 Re at 2.68–3.15 Å, 2 Mo at 2.77 Å
Volume 62.0 Å³ per formula unit, formation energy -0.161 eV/atom

---

### V2MoRe
Space group Fm-3m (No. 225), 16 atoms in the conventional cell
Cell: a = 6.082 Å
V ×8 at 0.7500 0.2500 0.2500; neighbours 4 Mo at 2.63 Å, 4 Re at 2.63 Å, 6 V at 3.04 Å
Re ×4 at 0.0000 0.0000 0.5000; neighbours 8 V at 2.63 Å, 6 Mo at 3.04 Å
Mo ×4 at 0.0000 0.0000 0.0000; neighbours 8 V at 2.63 Å, 6 Re at 3.04 Å
Volume 56.3 Å³ per formula unit, formation energy -0.264 eV/atom

---

### VMoRe2
Space group Fm-3m (No. 225), 16 atoms in the conventional cell
Cell: a = 6.146 Å
V ×4 at 0.5000 0.0000 0.0000; neighbours 8 Re at 2.66 Å, 6 Mo at 3.07 Å
Re ×8 at 0.7500 0.7500 0.2500; neighbours 4 Mo at 2.66 Å, 4 V at 2.66 Å, 6 Re at 3.07 Å
Mo ×4 at 0.0000 0.0000 0.0000; neighbours 8 Re at 2.66 Å, 6 V at 3.07 Å
Volume 58.0 Å³ per formula unit, formation energy -0.130 eV/atom

---

### VMo2Re
Space group P2/m (No. 10), 4 atoms in the conventional cell
Cell: a = 2.689 Å, b = 4.367 Å, c = 5.111 Å, β = 100.44 °
V ×1 at 0.5000 0.0000 0.5000; neighbours 4 Re at 2.66–3.10 Å, 8 Mo at 2.67–3.08 Å, 2 V at 2.69 Å
Re ×1 at 0.0000 0.0000 0.0000; neighbours 4 V at 2.66–3.10 Å, 8 Mo at 2.69–3.09 Å, 2 Re at 2.69 Å
Mo ×2 at 0.2507 0.5000 0.7468; neighbours 6 Mo at 2.64–3.13 Å, 4 V at 2.67–3.08 Å, 4 Re at 2.69–3.09 Å
Volume 59.0 Å³ per formula unit, formation energy -0.123 eV/atom

---

### VMoRe
Space group Fmm2 (No. 42), 12 atoms in the conventional cell
Cell: a = 3.067 Å, b = 4.389 Å, c = 12.943 Å
V ×4 at 0.5000 0.0000 0.8315; neighbours 4 Re at 2.59–3.03 Å, 4 Mo at 2.65–3.08 Å, 6 V at 2.68–3.07 Å
Re ×4 at 0.0000 0.0000 0.6701; neighbours 4 V at 2.59–3.03 Å, 6 Re at 2.68–3.07 Å, 4 Mo at 2.70–3.12 Å
Mo ×4 at 0.0000 0.0000 0.9983; neighbours 4 V at 2.65–3.08 Å, 6 Mo at 2.68–3.07 Å, 4 Re at 2.70–3.12 Å
Volume 43.6 Å³ per formula unit, formation energy -0.131 eV/atom

---

### MoW2Re
Space group Imm2 (No. 44), 8 atoms in the conventional cell
Cell: a = 3.135 Å, b = 4.434 Å, c = 8.886 Å
Re ×2 at 0.0000 0.0000 0.3736; neighbours 8 W at 2.72–3.13 Å, 4 Mo at 2.75–3.11 Å, 2 Re at 3.13 Å
Mo ×2 at 0.0000 0.5000 0.1275; neighbours 8 W at 2.71–3.15 Å, 4 Re at 2.75–3.11 Å, 2 Mo at 3.13 Å
W ×2 at 0.5000 0.0000 0.1230; neighbours 6 W at 2.70–3.16 Å, 4 Mo at 2.72 Å, 4 Re at 2.72–3.13 Å
W ×2 at 0.5000 0.5000 0.3759; neighbours 6 W at 2.70–3.16 Å, 4 Mo at 2.71–3.15 Å, 4 Re at 2.72 Å
Volume 61.8 Å³ per formula unit, formation energy 0.031 eV/atom

---

### Mo2Rh
Space group I4/mmm (No. 139), 6 atoms in the conventional cell
Cell: a = 2.699 Å, c = 12.221 Å
Mo ×4 at 0.0000 0.0000 0.3411; neighbours 12 Mo at 2.70–3.82 Å, 4 Rh at 2.72 Å
Rh ×2 at 0.5000 0.5000 0.5000; neighbours 4 Rh at 2.70 Å, 8 Mo at 2.72 Å
Volume 44.5 Å³ per formula unit, formation energy -0.037 eV/atom

---

### MoRh
Space group P-6m2 (No. 187), 2 atoms in the conventional cell
Cell: a = 2.749 Å, c = 4.405 Å
Mo ×1 at 0.0000 0.0000 0.5000; neighbours 6 Rh at 2.71 Å, 6 Mo at 2.75 Å
Rh ×1 at 0.3333 0.6667 0.0000; neighbours 6 Mo at 2.71 Å, 6 Rh at 2.75 Å
Volume 28.8 Å³ per formula unit, formation energy -0.085 eV/atom